# Relaxed crystal structures (calculated, ±0.05 eV per atom)

### Mg6ZnSn
Space group Amm2 (No. 38), 16 atoms in the conventional cell
Cell: a = 4.969 Å, b = 6.531 Å, c = 10.578 Å
Mg ×4 at 0.5000 0.7499 0.0873; neighbours 2 Zn at 3.06–3.16 Å, 8 Mg at 3.08–3.27 Å, 2 Sn at 3.10–3.12 Å
Mg ×4 at 0.0000 0.7629 0.9124; neighbours 8 Mg at 3.03–3.43 Å, 2 Zn at 3.05 Å, 2 Sn at 3.12 Å
Mg ×2 at 0.0000 0.5000 0.1657; neighbours 10 Mg at 3.03–3.27 Å, 2 Zn at 3.04 Å
Mg ×2 at 0.0000 0.5000 0.6651; neighbours 10 Mg at 3.08–3.27 Å, 2 Sn at 3.09 Å
Zn ×2 at 0.5000 0.5000 0.3318; neighbours 10 Mg at 3.04–3.16 Å
Sn ×2 at 0.5000 0.5000 0.8382; neighbours 10 Mg at 3.09–3.12 Å
Volume 171.6 Å³ per formula unit, formation energy -0.28 eV per formula unit

---

### Mg14ZnSn
Space group Amm2 (No. 38), 32 atoms in the conventional cell
Cell: a = 10.186 Å, b = 6.383 Å, c = 10.873 Å
Mg ×2 at 0.5000 0.5000 0.8348; neighbours 12 Mg at 3.14–3.19 Å
Mg ×2 at 0.5000 0.0000 0.8354; neighbours 12 Mg at 3.13–3.21 Å
Mg ×4 at 0.0000 0.2499 0.5870; neighbours 2 Zn at 3.07–3.24 Å, 8 Mg at 3.09–3.19 Å, 2 Sn at 3.12–3.18 Å
Mg ×4 at 0.5000 0.2509 0.5831; neighbours 12 Mg at 3.13–3.20 Å
Mg ×8 at 0.2416 0.2449 0.4151; neighbours 1 Zn at 3.06 Å, 1 Sn at 3.08 Å, 10 Mg at 3.09–3.26 Å
Mg ×4 at 0.2462 0.5000 0.6673; neighbours 1 Zn at 3.06 Å, 11 Mg at 3.10–3.19 Å
Mg ×4 at 0.2506 0.0000 0.6656; neighbours 11 Mg at 3.13–3.19 Å, 1 Sn at 3.14 Å
Zn ×2 at 0.0000 0.5000 0.8280; neighbours 10 Mg at 3.06–3.24 Å, 2 Sn at 3.19 Å
Sn ×2 at 0.0000 0.0000 0.8336; neighbours 10 Mg at 3.08–3.18 Å, 2 Zn at 3.19 Å
Volume 353.5 Å³ per formula unit, formation energy -0.25 eV per formula unit

---

### Mg6ZnSn
Space group Amm2 (No. 38), 16 atoms in the conventional cell
Cell: a = 5.106 Å, b = 6.184 Å, c = 10.910 Å
Mg ×4 at 0.0000 0.2502 0.0852; neighbours 1 Zn at 2.93 Å, 8 Mg at 3.09–3.20 Å, 2 Sn at 3.09 Å
Mg ×2 at 0.0000 0.0000 0.3327; neighbours 2 Zn at 3.10 Å, 10 Mg at 3.11–3.16 Å
Mg ×4 at 0.5000 0.7441 0.4080; neighbours 2 Zn at 3.02 Å, 8 Mg at 3.02–3.20 Å, 2 Sn at 3.10–3.17 Å
Mg ×2 at 0.5000 0.0000 0.1639; neighbours 2 Sn at 3.09 Å, 10 Mg at 3.10–3.17 Å
Zn ×2 at 0.0000 0.5000 0.3567; neighbours 8 Mg at 2.93–3.10 Å
Sn ×2 at 0.5000 0.5000 0.1602; neighbours 10 Mg at 3.09–3.17 Å
Volume 172.2 Å³ per formula unit, formation energy -0.30 eV per formula unit